# ZnCu2SiS4 polymorphs (computed, machine-learned potential, ±1.2 kcal/mol)

a) Pc, 144.3 Å³ per formula unit, relative energy 0.0 kcal/mol; a = 6.115 Å, b = 6.377 Å, c = 9.595 Å, β = 129.5 °
   Zn (0.145, 0.675, 0.729): 4 S at 2.32–2.34 Å
   Cu (0.647, 0.671, 0.224): 4 S at 2.29–2.32 Å
   Cu (0.890, 0.848, 0.974): 4 S at 2.30–2.36 Å
   Si (0.388, 0.174, 0.976): 4 S at 2.13 Å
   S (0.513, 0.672, 0.714): 1 Si at 2.13 Å, 2 Cu at 2.32–2.34 Å, 1 Zn at 2.34 Å
   S (0.034, 0.674, 0.237): 1 Si at 2.14 Å, 2 Cu at 2.29–2.36 Å, 1 Zn at 2.34 Å
   S (0.733, 0.178, 0.972): 1 Si at 2.13 Å, 2 Cu at 2.30 Å, 1 Zn at 2.32 Å
   S (0.272, 0.861, 0.979): 1 Si at 2.13 Å, 2 Cu at 2.30 Å, 1 Zn at 2.33 Å
b) Pmn2_1, 143.9 Å³ per formula unit, relative energy 0.7 kcal/mol; a = 7.301 Å, b = 6.441 Å, c = 6.121 Å
   Zn (0.000, 0.650, 0.345): 4 S at 2.32–2.37 Å
   Cu (0.747, 0.173, 0.334): 4 S at 2.29–2.32 Å
   Si (0.500, 0.671, 0.345): 4 S at 2.12 Å
   S (0.500, 0.360, 0.462): 1 Si at 2.12 Å, 2 Cu at 2.31 Å, 1 Zn at 2.35 Å
   S (0.736, 0.833, 0.461): 1 Si at 2.14 Å, 2 Cu at 2.29–2.32 Å, 1 Zn at 2.37 Å
   S (0.000, 0.320, 0.497): 1 Si at 2.13 Å, 2 Cu at 2.30 Å, 1 Zn at 2.32 Å

---

# ZnCu3A4O12 (Im-3), A = Ti, Mn, Co and Ni (±0.7 kcal/mol per atom)

compound	a (Å)	A–O distance (Å)	formation energy (kcal/mol)
ZnCu3Ti4O12	7.328	1.94	-1071
ZnCu3Mn4O12	7.141	1.89	-678
ZnCu3Co4O12	7.025	1.88	-445
ZnCu3Ni4O12	7.076	1.89	-382

---

# Mg14CuZn polymorphs (±10 kJ/mol)

A) P-6m2, 336.4 Å³ per formula unit, energy above the lowest 5.8 kJ/mol; a = 6.229 Å, c = 10.009 Å
   Mg: 10 to 12 Mg at 3.03–3.20 Å, 0 to 2 Zn at 3.08–3.11 Å, 0 to 2 Cu at 3.02–3.11 Å
   Zn: 12 Mg at 3.08–3.11 Å
   Cu: 12 Mg at 3.02–3.11 Å

B) Amm2, 338.2 Å³ per formula unit, energy above the lowest 0.0 kJ/mol; a = 9.969 Å, b = 6.321 Å, c = 10.735 Å
   Mg: 8 to 12 Mg at 3.00–3.29 Å, 0 to 2 Cu at 2.87–3.36 Å, 0 to 2 Zn at 2.88–3.28 Å
   Zn: 10 Mg at 2.88–3.28 Å, 2 Cu at 3.16 Å
   Cu: 10 Mg at 2.87–3.36 Å, 2 Zn at 3.16 Å

---

# Crystal structure (±3 kJ/mol per atom)

### ZnCu2O4
Space group P-1 (No. 2), 14 atoms in the conventional cell
Cell: a = 3.204 Å, b = 6.839 Å, c = 7.162 Å, α = 97.56 °, β = 94.40 °, γ = 102.24 °
Zn ×2; neighbours 5 O at 2.01–2.13 Å
Cu ×2; neighbours 5 O at 1.79–2.42 Å
Cu ×2; neighbours 5 O at 1.81–2.46 Å
O ×2; neighbours 3 Cu at 1.82–2.42 Å, 1 Zn at 2.13 Å
O ×2; neighbours 3 Cu at 1.79–2.46 Å
O ×2; neighbours 2 Cu at 1.87–1.90 Å, 2 Zn at 2.07–2.09 Å
O ×2; neighbours 2 Cu at 1.84–1.88 Å, 2 Zn at 2.01–2.07 Å
Volume 75.6 Å³ per formula unit, formation energy -509 kJ/mol

---

# ZnCuSi2O6 polymorphs (±1.5 kcal/mol)

a) Pbca, 106.5 Å³ per formula unit, relative energy 0.0 kcal/mol; a = 5.246 Å, b = 18.203 Å, c = 8.923 Å
   Zn: 6 O at 2.02–2.24 Å
   Cu: 5 O at 1.90–2.40 Å
   Si: 4 O at 1.61–1.65 Å
   O: 1 to 2 Si at 1.61–1.65 Å, 0 to 1 Cu at 1.90–2.40 Å, 0 to 2 Zn at 2.02–2.24 Å

b) C2/c, 109.2 Å³ per formula unit, relative energy 1.8 kcal/mol; a = 9.771 Å, b = 9.233 Å, c = 5.221 Å, β = 112.0 °
   Zn: 4 O at 1.91–2.03 Å
   Cu: 6 O at 1.91–2.34 Å
   Si: 4 O at 1.60–1.63 Å
   O: 1 to 2 Si at 1.60–1.63 Å, 0 to 1 Zn at 1.91–2.03 Å, 0 to 2 Cu at 1.91–2.34 Å

---

# Crystal structure (±1.2 kcal/mol per atom)

### Mg14CuZn
Space group P-6m2 (No. 187), 16 atoms in the conventional cell
Cell: a = 6.229 Å, c = 10.009 Å
Mg ×3 at 0.6670 0.8335 0.0000; neighbours 10 Mg at 3.07–3.13 Å, 2 Zn at 3.11 Å
Mg ×3 at 0.6643 0.8321 0.5000; neighbours 10 Mg at 3.07–3.14 Å, 2 Cu at 3.11 Å
Mg ×6 at 0.8287 0.1713 0.2539; neighbours 1 Cu at 3.02 Å, 10 Mg at 3.03–3.20 Å, 1 Zn at 3.08 Å
Mg ×2 at 0.3333 0.6667 0.2490; neighbours 12 Mg at 3.07–3.12 Å
Zn ×1 at 0.6667 0.3333 0.0000; neighbours 12 Mg at 3.08–3.11 Å
Cu ×1 at 0.6667 0.3333 0.5000; neighbours 12 Mg at 3.02–3.11 Å
Volume 336.4 Å³ per formula unit, formation energy 8 kcal/mol
Same arrangement of atoms: LiMg14Cr, Mg14HfCd, LiMg14Ti, Mg14HfFe

---

# ZnCu3Mn4O12 polymorphs (±3 kcal/mol)

a) Im-3, 182.1 Å³ per formula unit, relative energy 1.4 kcal/mol
   Mn: 6 O at 1.89 Å
   Cu: 4 O at 1.92 Å
   O: 2 Mn at 1.89 Å, 1 Cu at 1.92 Å
b) Cm, 183.2 Å³ per formula unit, relative energy 0.0 kcal/mol
   Mn: 6 O at 1.86–1.93 Å
   Zn: 6 O at 2.14–2.34 Å
   Cu: 4 O at 1.91–1.94 Å
   O: 2 Mn at 1.86–1.93 Å, 1 Cu at 1.91–1.94 Å, 0 to 1 Zn at 2.14–2.34 Å

---

# MgZn2Cu4O8 polymorphs (±10 kJ/mol)

1) P1, 152.1 Å³ per formula unit, relative energy 0.0 kJ/mol
   Mg: 6 O at 2.07–2.17 Å
   Zn: 4 to 5 O at 1.95–2.31 Å
   Cu: 4 to 6 O at 1.83–2.41 Å
   O: 2 to 3 Cu at 1.83–2.41 Å, 0 to 2 Zn at 1.95–2.31 Å, 0 to 1 Mg at 2.07–2.17 Å
2) P1, 152.6 Å³ per formula unit, relative energy 34.5 kJ/mol
   Mg: 5 O at 1.98–2.24 Å
   Zn: 5 O at 1.99–2.24 Å
   Cu: 4 to 6 O at 1.84–2.34 Å
   O: 2 to 3 Cu at 1.84–2.34 Å, 0 to 2 Zn at 1.99–2.24 Å, 0 to 1 Mg at 1.98–2.24 Å